# Crystal structures (computed, ±0.07 eV/atom)

### Tb2Re3Si5
Space group P4/mnc (No. 128), 40 atoms in the conventional cell
Cell: a = 10.920 Å, c = 5.493 Å
Tb ×8 at 0.0778 0.2374 0.5000
Re ×8 at 0.3774 0.3535 0.5000
Re ×4 at 0.0000 0.5000 0.2500
Si ×8 at 0.1723 0.6723 0.2500
Si ×4 at 0.0000 0.0000 0.2612
Si ×8 at 0.1861 0.4719 0.5000
Volume 163.8 Å³ per formula unit, formation energy −0.587 eV/atom

### ThRe4Si2
Space group Pnnm (No. 58), 28 atoms in the conventional cell
Cell: a = 7.263 Å, b = 15.503 Å, c = 4.122 Å
Th ×4 at 0.0830 0.1196 0.0000
Re ×4 at 0.6429 0.0509 0.0000
Re ×4 at 0.2353 0.3216 0.0000
Re ×4 at 0.9293 0.4197 0.0000
Re ×4 at 0.4978 0.2057 0.0000
Si ×4 at 0.3300 0.4753 0.0000
Si ×4 at 0.8018 0.2731 0.0000
Volume 116.0 Å³ per formula unit, formation energy −0.479 eV/atom

### Tm2Re3Si5
Space group P4/mnc (No. 128), 40 atoms in the conventional cell
Cell: a = 10.889 Å, c = 5.428 Å
Tm ×8 at 0.5784 0.7374 0.5000
Re ×8 at 0.8774 0.8538 0.5000
Re ×4 at 0.5000 0.0000 0.2500
Si ×8 at 0.6726 0.1726 0.2500
Si ×4 at 0.5000 0.5000 0.2662
Si ×8 at 0.6867 0.9705 0.5000
Volume 160.9 Å³ per formula unit, formation energy −0.569 eV/atom

### U2Re3Si5
Space group P4/mnc (No. 128), 40 atoms in the conventional cell
Cell: a = 10.866 Å, c = 5.512 Å
U ×8 at 0.0737 0.2366 0.5000
Re ×8 at 0.3767 0.3566 0.5000
Re ×4 at 0.0000 0.5000 0.2500
Si ×8 at 0.1735 0.6735 0.2500
Si ×4 at 0.0000 0.0000 0.2679
Si ×8 at 0.1846 0.4737 0.5000
Volume 162.7 Å³ per formula unit, formation energy −0.468 eV/atom